Crystal structure (calculated, machine-learned potential, ±3 kJ/mol per atom)

Nb4Te12I
Space group C2/c (No. 15), 68 atoms in the conventional cell
Cell: a = 21.841 Å, b = 6.027 Å, c = 18.783 Å, β = 124.82 °
Nb ×8 at 0.9164 0.6151 0.7680; neighbours 5 Te at 2.63–2.85 Å, 1 I at 2.97 Å
Nb ×8 at 0.0699 0.1090 0.3689; neighbours 5 Te at 2.64–2.93 Å, 1 I at 2.88 Å
Te ×8 at 0.9450 0.0549 0.3854; neighbours 2 Nb at 2.76–2.93 Å, 2 Te at 2.83–3.21 Å
Te ×8 at 0.1484 0.1413 0.0090; neighbours 1 Nb at 2.64 Å, 1 Te at 3.24 Å
Te ×8 at 0.0371 0.5642 0.9459; neighbours 2 Nb at 2.77–2.85 Å, 2 Te at 2.83–3.24 Å
Te ×8 at 0.8145 0.9427 0.6618; neighbours 2 Nb at 2.79–2.91 Å, 2 Te at 2.80–3.27 Å
Te ×8 at 0.8242 0.5585 0.5849; neighbours 2 Nb at 2.80–2.84 Å, 1 Te at 2.80 Å
Te ×8 at 0.8306 0.3496 0.7865; neighbours 1 Nb at 2.63 Å, 2 Te at 3.21–3.27 Å
I ×4 at 0.0000 0.7432 0.2500; neighbours 4 Nb at 2.88–2.97 Å
Volume 507.5 Å³ per formula unit, formation energy -340 kJ/mol

Polymorphs of NTeIO10 (±2 kcal/mol)

1) P-1, 205.7 Å³ per formula unit, energy above the lowest 0.0 kcal/mol; a = 4.993 Å, b = 8.852 Å, c = 9.513 Å, α = 89.0 °, β = 82.8 °, γ = 80.6 °
   Te: 6 O at 1.80–2.10 Å
   I: 3 O at 1.76–1.91 Å
   N: 1 O at 1.11 Å
   O: 0 to 1 O at 1.21 Å, 0 to 2 Te at 1.80–2.10 Å, 0 to 1 I at 1.76–1.91 Å, 0 to 1 N at 1.11 Å
2) P1, 207.2 Å³ per formula unit, energy above the lowest 1.6 kcal/mol; a = 5.447 Å, b = 6.166 Å, c = 13.501 Å, α = 82.1 °, β = 85.1 °, γ = 67.4 °
   Te: 5 O at 1.80–2.04 Å, 1 I at 3.08 Å
   I: 4 O at 1.76–2.16 Å, 1 Te at 3.08 Å
   N: 1 O at 1.09 Å
   O: 0 to 1 I at 1.76–2.16 Å, 0 to 1 Te at 1.80–2.04 Å, 0 to 1 O at 1.21 Å, 0 to 1 N at 1.09 Å
3) P1, 213.3 Å³ per formula unit, energy above the lowest 5.7 kcal/mol; a = 5.413 Å, b = 6.650 Å, c = 13.254 Å, α = 101.7 °, β = 91.3 °, γ = 113.2 °
   Te: 4 O at 1.79–1.86 Å
   I: 4 O at 1.77–2.11 Å
   N: 1 O at 1.07 Å
   O: 0 to 1 Te at 1.79–1.86 Å, 0 to 1 I at 1.77–2.11 Å, 0 to 1 O at 1.20 Å, 0 to 1 N at 1.07 Å

Polymorphs of C16TeN2I4 (±4 kcal/mol)

A) P1, 569.5 Å³ per formula unit, relative energy 51.1 kcal/mol; a = 8.550 Å, b = 8.896 Å, c = 8.921 Å, α = 105.0 °, β = 109.9 °, γ = 105.0 °
   Te: 2 I at 2.71–3.08 Å
   C: 1 C at 1.20–1.22 Å, 0 to 1 N at 1.42–1.44 Å, 0 to 1 I at 1.99–2.46 Å
   I: 0 to 4 C at 1.99–2.46 Å, 0 to 1 Te at 2.71–3.08 Å
   N: 4 C at 1.42–1.44 Å
B) P1, 485.8 Å³ per formula unit, relative energy 0.0 kcal/mol; a = 8.167 Å, b = 8.511 Å, c = 8.517 Å, α = 70.1 °, β = 67.5 °, γ = 65.5 °
   Te: 1 C at 1.95 Å
   C: 1 C at 1.20–1.27 Å, 0 to 1 N at 1.42–1.51 Å, 0 to 1 I at 2.01–2.23 Å, 0 to 1 Te at 1.95 Å
   I: 1 to 3 C at 2.01–2.23 Å
   N: 4 C at 1.42–1.51 Å